# Crystal structures of RbLiMn3O4 (computed, from a machine-learned potential, ±1.4 kcal/mol)

A) P1, 122.6 Å³ per formula unit, energy above the lowest 0.0 kcal/mol; a = 6.167 Å, b = 7.918 Å, c = 7.918 Å, α = 97.2 °, β = 100.5 °, γ = 101.1 °
   Rb: 8 O at 2.89–3.09 Å
   Li: 4 O at 1.94–2.15 Å
   Mn: 4 O at 1.99–2.22 Å
   O: 2 to 4 Mn at 1.99–2.22 Å, 0 to 2 Li at 1.94–2.15 Å, 2 Rb at 2.89–3.09 Å

B) Cm, 122.4 Å³ per formula unit, energy above the lowest 0.1 kcal/mol; a = 11.725 Å, b = 3.495 Å, c = 8.251 Å, β = 133.6 °
   Rb: 9 O at 2.92–3.65 Å
   Li: 4 O at 1.95–2.27 Å
   Mn: 4 O at 1.99–2.22 Å
   O: 2 to 4 Mn at 1.99–2.22 Å, 2 to 3 Rb at 2.92–3.65 Å, 0 to 2 Li at 1.95–2.27 Å

---

# Crystal structures of RbMg6Mn (±5 kJ/mol)

1) Pm, 223.3 Å³ per formula unit, energy above the lowest 44.0 kJ/mol; a = 5.763 Å, b = 4.982 Å, c = 7.780 Å, β = 91.7 °
   Rb (0.337, 0.000, 0.514): 12 Mg at 3.60–4.03 Å, 2 Mn at 3.76 Å, 2 Rb at 4.98 Å
   Mg (0.131, 0.500, 0.187): 1 Mn at 2.78 Å, 7 Mg at 3.07–3.38 Å, 2 Rb at 3.73 Å
   Mg (0.619, 0.500, 0.964): 2 Mn at 3.05–3.08 Å, 8 Mg at 3.06–3.38 Å
   Mg (0.836, 0.500, 0.510): 1 Mn at 2.91 Å, 5 Mg at 3.07–3.46 Å, 4 Rb at 3.80 Å
   Mg (0.313, 0.000, 0.996): 2 Mn at 3.03 Å, 8 Mg at 3.06–3.45 Å, 2 Rb at 3.75–4.03 Å
   Mg (0.842, 0.000, 0.799): 2 Mn at 2.94 Å, 7 Mg at 3.08–3.45 Å, 2 Rb at 3.60–3.66 Å
   Mg (0.812, 0.000, 0.201): 9 Mg at 3.10–3.46 Å, 2 Rb at 3.72–3.83 Å
   Mn (0.110, 0.500, 0.829): 8 Mg at 2.78–3.08 Å, 2 Rb at 3.76 Å
2) Pmc2_1, 206.5 Å³ per formula unit, energy above the lowest 0.0 kJ/mol; a = 3.151 Å, b = 11.270 Å, c = 11.632 Å
   Rb (0.000, 0.790, 0.522): 2 Rb at 3.15 Å, 11 Mg at 3.66–3.79 Å
   Mg (0.000, 0.513, 0.686): 1 Mn at 2.98 Å, 10 Mg at 3.15–3.39 Å, 1 Rb at 3.66 Å
   Mg (0.500, 0.742, 0.813): 2 Mn at 2.96 Å, 8 Mg at 3.08–3.37 Å, 2 Rb at 3.77 Å
   Mg (0.500, 0.733, 0.231): 2 Mn at 2.94 Å, 8 Mg at 3.11–3.45 Å, 2 Rb at 3.79 Å
   Mg (0.500, 0.504, 0.428): 2 Mn at 2.91 Å, 8 Mg at 3.08–3.45 Å, 2 Rb at 3.75 Å
   Mg (0.500, 0.091, 0.525): 2 Mn at 2.93 Å, 8 Mg at 3.10–3.50 Å, 2 Rb at 3.74 Å
   Mg (0.000, 0.998, 0.272): 10 Mg at 3.15–3.50 Å, 2 Rb at 3.73–3.77 Å
   Mn (0.000, 0.310, 0.522): 9 Mg at 2.91–2.98 Å, 2 Mn at 3.15 Å

---

# Rb2EMoF6 in Fm-3m (No. 225): E = Li, K and Cs (±0.03 eV/atom)

- Rb2LiMoF6: a 8.278 Å, E–F distance 2.09 Å, formation energy -2.893 eV/atom
- Rb2KMoF6: a 9.001 Å, E–F distance 2.46 Å, formation energy -2.838 eV/atom
- Rb2CsMoF6: a 9.524 Å, E–F distance 2.72 Å, formation energy -2.747 eV/atom

---

# Crystal structures of Rb4MgMo2S4O4 (±10 kJ/mol)

A) C2, 394.0 Å³ per formula unit, energy above the lowest 13.6 kJ/mol
   Rb: 2 O at 2.68–2.80 Å, 5 S at 3.30–4.22 Å
   Mg: 2 O at 2.00 Å, 2 S at 2.45 Å
   Mo: 2 O at 1.74–1.85 Å, 2 S at 2.23–2.37 Å
   S: 1 Mo at 2.23–2.37 Å, 0 to 1 Mg at 2.45 Å, 5 Rb at 3.30–4.22 Å
   O: 1 Mo at 1.74–1.85 Å, 2 Rb at 2.68–2.80 Å, 0 to 1 Mg at 2.00 Å

B) P1, 383.5 Å³ per formula unit, energy above the lowest 0.0 kJ/mol
   Rb: 2 to 4 O at 2.77–3.66 Å, 4 to 5 S at 3.18–3.90 Å
   Mg: 2 O at 1.95–1.97 Å, 2 S at 2.44 Å
   Mo: 2 O at 1.75–1.83 Å, 2 S at 2.25–2.33 Å
   S: 1 Mo at 2.25–2.33 Å, 4 to 5 Rb at 3.18–3.90 Å, 0 to 1 Mg at 2.44 Å
   O: 1 Mo at 1.75–1.83 Å, 0 to 1 Mg at 1.95–1.97 Å, 2 to 3 Rb at 2.77–3.66 Å

---

# Rb2LiMoL6 in Fm-3m (No. 225): L = F, Cl and I (±0.03 eV per atom)

| compound | a (Å) | volume per formula unit (Å³) | formation energy (eV per formula unit) |
| --- | --- | --- | --- |
| Rb2LiMoF6 | 8.278 | 141.8 | -28.93 |
| Rb2LiMoCl6 | 9.921 | 244.1 | -18.12 |
| Rb2LiMoI6 | 11.385 | 368.9 | -10.33 |

---

# Crystal structures of Rb3Mo (±0.6 kcal/mol)

1) I4/mmm, 223.6 Å³ per formula unit, energy above the lowest 0.0 kcal/mol; a = 6.456 Å, c = 10.732 Å
   Rb (0.000, 0.500, 0.250): 4 Mo at 4.20 Å, 10 Rb at 4.20–5.37 Å
   Rb (0.500, 0.500, 0.000): 8 Rb at 4.20 Å, 4 Mo at 4.56 Å
   Mo (0.500, 0.500, 0.500): 12 Rb at 4.20–4.56 Å

2) Fm-3m, 226.7 Å³ per formula unit, energy above the lowest 0.0 kcal/mol; a = 9.679 Å
   Rb (0.250, 0.250, 0.750): 10 Rb at 4.19–4.84 Å, 4 Mo at 4.19 Å
   Rb (0.000, 0.000, 0.000): 8 Rb at 4.19 Å
   Mo (0.500, 0.500, 0.500): 8 Rb at 4.19 Å